Mixtures of solids and their lowest-energy products at 0 K (calculated, from a machine-learned potential)

3 CoS + 2 Lu = 3 Co + Lu2S3
Formation energies (kJ/mol): CoS -82.5; Lu 0.0; Co 0.0; Lu2S3 -1127.9.
ΔE = 3×(0.0) + 1×(-1127.9) − 3×(-82.5) − 2×(0.0) ≈ -880 ± 30 kJ/mol

3 P2Se5 + 10 Er = 6 P + 5 Er2Se3
Formation energies (kJ/mol): P2Se5 -25.8; Er 0.0; P 0.0; Er2Se3 -1042.3.
ΔE = 6×(0.0) + 5×(-1042.3) − 3×(-25.8) − 10×(0.0) ≈ -5134 ± 110 kJ/mol